# Crystal structures (calculated, ±5 kJ/mol per atom)

NbNi3
Space group I4/mmm (No. 139), 8 atoms in the conventional cell
Cell: a = 3.619 Å, c = 7.438 Å
Nb ×2 at 0.0000 0.0000 0.0000
Ni ×4 at 0.5000 0.0000 0.2500
Ni ×2 at 0.5000 0.5000 0.0000
Volume 48.7 Å³ per formula unit, formation energy -116 kJ/mol

NbNi2
Space group P6_3/mmc (No. 194), 12 atoms in the conventional cell
Cell: a = 4.777 Å, c = 7.782 Å
Nb ×4 at 0.3333 0.6667 0.4427
Ni ×2 at 0.0000 0.0000 0.5000
Ni ×6 at 0.8314 0.1686 0.2500
Volume 38.4 Å³ per formula unit, formation energy -59 kJ/mol

NbNi
Space group P-6m2 (No. 187), 2 atoms in the conventional cell
Cell: a = 2.791 Å, c = 4.290 Å
Nb ×1 at 0.6667 0.3333 0.5000
Ni ×1 at 0.3333 0.6667 0.0000
Volume 29.0 Å³ per formula unit, formation energy 16 kJ/mol

NbNi3
Space group Pmmn (No. 59), 8 atoms in the conventional cell, origin choice 2
Cell: a = 4.228 Å, b = 5.089 Å, c = 4.524 Å
Nb ×2 at 0.7500 0.7500 0.1506
Ni ×2 at 0.7500 0.2500 0.1817
Ni ×4 at 0.2500 0.4996 0.3414
Volume 48.7 Å³ per formula unit, formation energy -119 kJ/mol

Ni4Nb2O9
Space group Pbcn (No. 60), 60 atoms in the conventional cell
Cell: a = 8.691 Å, b = 5.059 Å, c = 14.252 Å
Nb ×8 at 0.5281 0.5041 0.3550
Ni ×8 at 0.6650 0.0061 0.0014
Ni ×8 at 0.8365 0.5034 0.1868
O ×8 at 0.3513 0.3494 0.7499
O ×8 at 0.8339 0.1675 0.5956
O ×4 at 0.5000 0.7866 0.7500
O ×8 at 0.1689 0.8293 0.0732
O ×8 at 0.5044 0.1647 0.5853
Volume 156.6 Å³ per formula unit, formation energy -2916 kJ/mol

NiNb2O6
Space group P2_1/c (No. 14), 18 atoms in the conventional cell
Cell: a = 4.717 Å, b = 4.720 Å, c = 10.217 Å, β = 117.25 °
Nb ×4 at 0.3247 0.4514 0.8315
Ni ×2 at 0.0000 0.5000 0.5000
O ×4 at 0.6893 0.6911 0.9987
O ×4 at 0.3713 0.6956 0.6735
O ×4 at 0.0343 0.7040 0.3279
Volume 101.1 Å³ per formula unit, formation energy -2181 kJ/mol

NiNb2O6
Space group P1 (No. 1), 18 atoms in the conventional cell
Cell: a = 5.584 Å, b = 5.586 Å, c = 7.331 Å, α = 72.21 °, β = 72.17 °, γ = 72.24 °
Nb ×1 at 0.6726 0.6610 0.8178
Nb ×1 at 0.6403 0.6868 0.3240
Nb ×1 at 0.9974 0.0284 0.5200
Nb ×1 at 0.3065 0.3369 0.1521
Ni ×1 at 0.3297 0.3204 0.6736
Ni ×1 at 0.0112 0.0025 0.9970
O ×1 at 0.4352 0.4258 0.8752
O ×1 at 0.9016 0.8934 0.7950
O ×1 at 0.9585 0.3680 0.8344
O ×1 at 0.3790 0.9471 0.8346
O ×1 at 0.7810 0.7731 0.5290
O ×1 at 0.5649 0.5583 0.1343
O ×1 at 0.1024 0.0975 0.2118
O ×1 at 0.2392 0.2328 0.4577
O ×1 at 0.7108 0.3108 0.4984
O ×1 at 0.3140 0.7067 0.4971
O ×1 at 0.6288 0.0248 0.1740
O ×1 at 0.0269 0.6254 0.1740
Volume 100.8 Å³ per formula unit, formation energy -2146 kJ/mol

Ni4Nb2O9
Space group Fdd2 (No. 43), 480 atoms in the conventional cell
Cell: a = 10.060 Å, b = 28.479 Å, c = 17.497 Å
Nb ×16 at 0.7720 0.4274 0.1375
Nb ×16 at 0.2307 0.4273 0.1518
Nb ×16 at 0.9770 0.5723 0.3884
Nb ×16 at 0.7298 0.3225 0.1517
Ni ×16 at 0.0068 0.7492 0.0595
Ni ×16 at 0.9966 0.6565 0.0603
Ni ×16 at 0.7497 0.4063 0.4786
Ni ×8 at 0.7500 0.7500 0.4758
Ni ×8 at 0.2500 0.7500 0.4783
Ni ×16 at 0.7591 0.4989 0.4770
Ni ×16 at 0.4972 0.5932 0.0611
Ni ×8 at 0.2500 0.7500 0.3065
Ni ×16 at 0.2486 0.3431 0.4789
Ni ×8 at 0.2500 0.2500 0.3144
O ×16 at 0.1660 0.5482 0.3935
O ×16 at 0.4190 0.7130 0.3081
O ×16 at 0.9103 0.7084 0.4755
O ×16 at 0.9275 0.3745 0.4691
O ×16 at 0.6688 0.5362 0.3949
O ×16 at 0.3223 0.6251 0.0721
O ×16 at 0.3504 0.6254 0.3938
O ×16 at 0.4096 0.5434 0.4754
O ×16 at 0.8498 0.6246 0.3949
O ×16 at 0.8301 0.2881 0.3935
O ×16 at 0.4176 0.5468 0.1435
O ×16 at 0.0892 0.4630 0.3107
O ×16 at 0.1693 0.7027 0.0594
O ×16 at 0.0770 0.4583 0.4801
O ×16 at 0.1795 0.3749 0.0720
O ×16 at 0.9146 0.7025 0.3108
O ×16 at 0.5742 0.6249 0.4682
O ×16 at 0.5777 0.2930 0.4792
Volume 156.6 Å³ per formula unit, formation energy -2915 kJ/mol

* * *

# Crystal structures (±1.2 kcal/mol per atom)

### Ni3NbP4O16
Space group Pm (No. 6), 24 atoms in the conventional cell
Cell: a = 4.764 Å, b = 5.745 Å, c = 9.716 Å, β = 91.43 °
Nb ×1 at 0.0505 0.0000 0.7221; neighbours 6 O at 1.86–2.06 Å
Ni ×1 at 0.9331 0.5000 0.2716; neighbours 6 O at 1.83–2.12 Å
Ni ×1 at 0.5642 0.5000 0.7786; neighbours 6 O at 1.93–2.25 Å
Ni ×1 at 0.4305 0.0000 0.2303; neighbours 6 O at 1.96–2.15 Å
P ×1 at 0.8931 0.0000 0.3963; neighbours 4 O at 1.48–1.62 Å
P ×1 at 0.6411 0.0000 0.9184; neighbours 4 O at 1.46–1.58 Å
P ×1 at 0.3751 0.5000 0.0977; neighbours 4 O at 1.52–1.56 Å
P ×1 at 0.0861 0.5000 0.5818; neighbours 4 O at 1.49–1.60 Å
O ×1 at 0.8329 0.0000 0.5601; neighbours 1 P at 1.62 Å, 1 Nb at 1.86 Å
O ×2 at 0.7396 0.7874 0.3359; neighbours 1 P at 1.53 Å, 2 Ni at 2.00–2.15 Å
O ×1 at 0.7801 0.5000 0.6102; neighbours 1 P at 1.49 Å, 1 Ni at 1.95 Å
O ×1 at 0.7010 0.5000 0.1186; neighbours 1 P at 1.56 Å, 1 Ni at 1.83 Å
O ×2 at 0.7905 0.7974 0.8383; neighbours 1 P at 1.58 Å, 1 Nb at 2.06 Å, 1 Ni at 2.09 Å
O ×1 at 0.6798 0.0000 0.0677; neighbours 1 P at 1.46 Å, 1 Ni at 2.00 Å
O ×1 at 0.3414 0.5000 0.9420; neighbours 1 P at 1.52 Å, 1 Ni at 1.93 Å
O ×2 at 0.2263 0.2924 0.1658; neighbours 1 P at 1.54 Å, 2 Ni at 2.03–2.12 Å
O ×1 at 0.3343 0.0000 0.8674; neighbours 1 P at 1.53 Å, 1 Nb at 1.93 Å
O ×1 at 0.2045 0.0000 0.3956; neighbours 1 P at 1.48 Å, 1 Ni at 1.96 Å
O ×2 at 0.2364 0.2911 0.6636; neighbours 1 P at 1.60 Å, 1 Nb at 1.98 Å, 1 Ni at 2.25 Å
O ×1 at 0.1665 0.5000 0.4344; neighbours 1 P at 1.49 Å, 1 Ni at 1.91 Å
Volume 265.9 Å³ per formula unit, formation energy -1183 kcal/mol

### Nb4NiP
Space group P4/mcc (No. 124), 12 atoms in the conventional cell
Cell: a = 6.109 Å, c = 4.979 Å
Nb ×8 at 0.6603 0.1632 0.5000; neighbours 2 P at 2.60 Å, 2 Ni at 2.62 Å, 11 Nb at 2.80–3.26 Å
Ni ×2 at 0.0000 0.0000 0.2500; neighbours 2 Ni at 2.49 Å, 8 Nb at 2.62 Å
P ×2 at 0.5000 0.5000 0.2500; neighbours 2 P at 2.49 Å, 8 Nb at 2.60 Å
Volume 92.9 Å³ per formula unit, formation energy -69 kcal/mol

### NiNb4S8
Space group P6_3/mmc (No. 194), 26 atoms in the conventional cell
Cell: a = 6.629 Å, c = 11.817 Å
Nb ×2 at 0.0000 0.0000 0.7500; neighbours 6 S at 2.47 Å
Nb ×6 at 0.0134 0.5067 0.7500; neighbours 6 S at 2.44–2.49 Å
Ni ×2 at 0.0000 0.0000 0.0000; neighbours 6 S at 2.39 Å
S ×4 at 0.6667 0.3333 0.3862; neighbours 3 Nb at 2.44 Å
S ×12 at 0.6643 0.8322 0.3808; neighbours 1 Ni at 2.39 Å, 3 Nb at 2.47–2.49 Å
Volume 224.9 Å³ per formula unit, formation energy -353 kcal/mol